# Crystal structure (computed, ±0.7 kcal/mol per atom)

Li5CoNi2Mn2O10
Space group P1 (No. 1), 20 atoms in the conventional cell
Cell: a = 4.964 Å, b = 5.749 Å, c = 6.432 Å, α = 103.62 °, β = 97.54 °, γ = 106.60 °
Li ×1 at 0.1988 0.9003 0.3968
Li ×1 at 0.9991 0.5007 0.0054
Li ×1 at 0.7951 0.1020 0.5987
Li ×1 at 0.6125 0.6990 0.2022
Li ×1 at 0.3994 0.2976 0.7962
Mn ×1 at 0.1986 0.3971 0.3968
Mn ×1 at 0.4005 0.8024 0.8024
Co ×1 at 0.9998 0.9999 0.0007
Ni ×1 at 0.6001 0.2007 0.2003
Ni ×1 at 0.7997 0.5998 0.6002
O ×1 at 0.4815 0.2605 0.4926
O ×1 at 0.2893 0.8527 0.0743
O ×1 at 0.1229 0.4648 0.6895
O ×1 at 0.9205 0.0668 0.2929
O ×1 at 0.6965 0.6772 0.9018
O ×1 at 0.9179 0.5404 0.3073
O ×1 at 0.6980 0.1212 0.8961
O ×1 at 0.4774 0.7356 0.5086
O ×1 at 0.2794 0.3360 0.1125
O ×1 at 0.1131 0.9453 0.7248
Volume 167.0 Å³ per formula unit, formation energy -885 kcal/mol